Crystal structures (calculated, from a machine-learned potential, ±0.05 eV per atom)

### BaZnF4
Space group Pnma (No. 62), 24 atoms in the conventional cell
Cell: a = 5.748 Å, b = 4.205 Å, c = 14.466 Å
Ba ×4 at 0.7507 0.7500 0.6012; neighbours 11 F at 2.64–3.32 Å
Zn ×4 at 0.2851 0.2500 0.6616; neighbours 6 F at 1.95–2.11 Å
F ×4 at 0.4934 0.2500 0.5545; neighbours 1 Zn at 1.96 Å, 3 Ba at 2.65 Å
F ×4 at 0.0190 0.2500 0.5742; neighbours 1 Zn at 1.98 Å, 3 Ba at 2.64–2.86 Å
F ×4 at 0.6116 0.2500 0.7229; neighbours 2 Zn at 1.95–2.08 Å, 2 Ba at 2.86 Å
F ×4 at 0.7090 0.2500 0.3303; neighbours 2 Zn at 2.11 Å, 3 Ba at 2.82–3.32 Å
Volume 87.4 Å³ per formula unit, formation energy -20.64 eV per formula unit

---

### Cs2NaCoC6N6
Space group P2_1/c (No. 14), 32 atoms in the conventional cell
Cell: a = 7.368 Å, b = 7.707 Å, c = 12.944 Å, β = 124.58 °
Cs ×4 at 0.7331 0.5584 0.7503; neighbours 8 N at 3.22–3.74 Å
Na ×2 at 0.5000 0.5000 0.0000; neighbours 6 N at 2.43–2.47 Å
Co ×2 at 0.0000 0.5000 0.5000; neighbours 6 C at 1.88 Å
C ×4 at 0.8782 0.9901 0.8271; neighbours 1 N at 1.17 Å, 1 Co at 1.88 Å
C ×4 at 0.1677 0.7991 0.0272; neighbours 1 N at 1.17 Å, 1 Co at 1.89 Å
C ×4 at 0.2304 0.1402 0.0239; neighbours 1 N at 1.17 Å, 1 Co at 1.88 Å
N ×4 at 0.7278 0.3251 0.9547; neighbours 1 C at 1.17 Å, 1 Na at 2.47 Å, 3 Cs at 3.22–3.74 Å
N ×4 at 0.8031 0.5192 0.2202; neighbours 1 C at 1.17 Å, 1 Na at 2.43 Å, 2 Cs at 3.27–3.35 Å
N ×4 at 0.6264 0.7276 0.4600; neighbours 1 C at 1.17 Å, 1 Na at 2.47 Å, 3 Cs at 3.33–3.62 Å
Volume 302.6 Å³ per formula unit, formation energy -3.84 eV per formula unit

---

### CsNiN
Space group Pnma (No. 62), 12 atoms in the conventional cell
Cell: a = 11.375 Å, b = 3.515 Å, c = 6.341 Å
Cs ×4 at 0.1575 0.7500 0.0659; neighbours 4 N at 3.11–3.34 Å
Ni ×4 at 0.0532 0.7500 0.5738; neighbours 3 N at 1.83–2.00 Å, 2 Ni at 2.33 Å
N ×4 at 0.4275 0.7500 0.1456; neighbours 3 Ni at 1.83–2.00 Å, 4 Cs at 3.11–3.34 Å
Volume 63.4 Å³ per formula unit, formation energy 0.26 eV per formula unit